## Relaxed crystal structures (computed, machine-learned potential, ±0.05 eV/atom)

TiCo2Sn
Space group Fm-3m (No. 225), 16 atoms in the conventional cell
Cell: a = 6.060 Å
Ti ×4 at 0.0000 0.5000 0.0000
Co ×8 at 0.2500 0.2500 0.2500
Sn ×4 at 0.0000 0.0000 0.0000
Volume 55.6 Å³ per formula unit, formation energy -0.450 eV/atom
Same arrangement of atoms: FeRh2In, Tm2RuAg, Zr2RePd, YAg2Cd

C3H13AsBN
Space group Pnma (No. 62), 76 atoms in the conventional cell
Cell: a = 10.424 Å, b = 8.738 Å, c = 7.571 Å
B ×4 at 0.9862 0.7500 0.5556
As ×4 at 0.0061 0.7500 0.2831
H ×8 at 0.0379 0.8651 0.6084
H ×8 at 0.9136 0.8755 0.2302
H ×4 at 0.7624 0.7500 0.8934
H ×8 at 0.9105 0.8515 0.8718
H ×8 at 0.8250 0.5110 0.6212
H ×8 at 0.7547 0.6147 0.4435
H ×8 at 0.6781 0.6128 0.6539
C ×4 at 0.8573 0.7500 0.8325
C ×8 at 0.7701 0.6122 0.5854
N ×4 at 0.8439 0.7500 0.6372
Volume 172.4 Å³ per formula unit, formation energy -0.126 eV/atom

MgCo5P8O28
Space group P1 (No. 1), 42 atoms in the conventional cell
Cell: a = 7.092 Å, b = 7.797 Å, c = 9.807 Å, α = 106.19 °, β = 91.86 °, γ = 93.74 °
Mg ×1 at 0.4518 0.5528 0.5065
Co ×1 at 0.2007 0.8755 0.5766
Co ×1 at 0.2693 0.8462 0.0661
Co ×1 at 0.5020 0.4984 0.9986
Co ×1 at 0.7333 0.1505 0.9340
Co ×1 at 0.7858 0.1359 0.4262
P ×1 at 0.1661 0.2031 0.0235
P ×1 at 0.1954 0.1769 0.3108
P ×1 at 0.2458 0.5500 0.7477
P ×1 at 0.5174 0.7576 0.3132
P ×1 at 0.4928 0.2427 0.6848
P ×1 at 0.7615 0.4415 0.2514
P ×1 at 0.7950 0.8262 0.6888
P ×1 at 0.8381 0.7936 0.9734
O ×1 at 0.0179 0.7926 0.0643
O ×1 at 0.0370 0.1190 0.3953
O ×1 at 0.0715 0.4392 0.7431
O ×1 at 0.0877 0.2075 0.1739
O ×1 at 0.2873 0.3730 0.0372
O ×1 at 0.3064 0.3433 0.3906
O ×1 at 0.2644 0.6751 0.6530
O ×1 at 0.3714 0.7678 0.4226
O ×1 at 0.3373 0.6458 0.9000
O ×1 at 0.3306 0.1068 0.6477
O ×1 at 0.2738 0.0356 0.9737
O ×1 at 0.4381 0.7134 0.1581
O ×1 at 0.3142 0.0206 0.2513
O ×1 at 0.4212 0.4287 0.6773
O ×1 at 0.5978 0.5733 0.3194
O ×1 at 0.6631 0.9675 0.7614
O ×1 at 0.5663 0.2868 0.8422
O ×1 at 0.7381 0.9641 0.0307
O ×1 at 0.6739 0.9033 0.3450
O ×1 at 0.6721 0.3561 0.0970
O ×1 at 0.6564 0.2140 0.5880
O ×1 at 0.7297 0.3014 0.3319
O ×1 at 0.6902 0.6570 0.6048
O ×1 at 0.7150 0.6261 0.9636
O ×1 at 0.9108 0.7872 0.8219
O ×1 at 0.9437 0.5434 0.2646
O ×1 at 0.9408 0.9034 0.6096
O ×1 at 0.9878 0.1970 0.9302
Volume 518.9 Å³ per formula unit, formation energy -2.088 eV/atom

Ni2FeV3P6O24
Space group R3 (No. 146), 108 atoms in the conventional cell
Cell: a = 8.470 Å, c = 20.190 Å
V ×3 at 0.6667 0.3333 0.9772
V ×3 at 0.6667 0.3333 0.1932
V ×3 at 0.6667 0.3333 0.6896
Fe ×3 at 0.6667 0.3333 0.4760
Ni ×3 at 0.6667 0.3333 0.3342
Ni ×3 at 0.6667 0.3333 0.8332
P ×9 at 0.0383 0.3725 0.9166
P ×9 at 0.9997 0.7055 0.7499
O ×9 at 0.8502 0.3212 0.6452
O ×9 at 0.0192 0.1847 0.9275
O ×9 at 0.1373 0.4669 0.8545
O ×9 at 0.8453 0.3490 0.9105
O ×9 at 0.0012 0.8039 0.8117
O ×9 at 0.1686 0.6874 0.7394
O ×9 at 0.8302 0.5118 0.7558
O ×9 at 0.8624 0.5170 0.0210
Volume 418.1 Å³ per formula unit, formation energy -2.338 eV/atom
Same arrangement of atoms: Cu2TiV3P6O24, Mn2FeTi3P6O24, Mn2CrV3P6O24, Co2MnV3P6O24

Nd6Mo4Al43
Space group P6_3/mcm (No. 193), 106 atoms in the conventional cell
Cell: a = 11.015 Å, c = 17.831 Å
Nd ×12 at 0.4706 0.0000 0.4050
Al ×24 at 0.2347 0.3933 0.3354
Al ×12 at 0.8405 0.0000 0.8857
Al ×12 at 0.7475 0.0000 0.4696
Al ×12 at 0.4488 0.5953 0.2500
Al ×12 at 0.2471 0.4942 0.5000
Al ×8 at 0.3333 0.6667 0.3726
Al ×6 at 0.8538 0.0000 0.2500
Mo ×6 at 0.2679 0.0000 0.2500
Mo ×2 at 0.0000 0.0000 0.5000
Volume 936.7 Å³ per formula unit, formation energy -0.348 eV/atom
Same arrangement of atoms: Dy6W4Al43, Dy6Mo4Al43, Ca6W4Al43, Sm6Mo4Al43

Li2SnV3O8
Space group P2_12_12_1 (No. 19), 56 atoms in the conventional cell
Cell: a = 8.367 Å, b = 8.404 Å, c = 8.467 Å
Li ×4 at 0.7465 0.7461 0.7457
Li ×4 at 0.5049 0.5055 0.5039
V ×4 at 0.6361 0.1260 0.6171
V ×4 at 0.6276 0.8845 0.3680
V ×4 at 0.6142 0.6321 0.1238
Sn ×4 at 0.6244 0.3746 0.8748
O ×4 at 0.6429 0.3591 0.6310
O ×4 at 0.6308 0.1312 0.8522
O ×4 at 0.6415 0.8713 0.1309
O ×4 at 0.6214 0.8896 0.6036
O ×4 at 0.6319 0.6470 0.3640
O ×4 at 0.6196 0.1206 0.3861
O ×4 at 0.6164 0.3977 0.1164
O ×4 at 0.5975 0.6194 0.8827
Volume 148.8 Å³ per formula unit, formation energy -2.383 eV/atom

Mo3Si
Space group Pm-3n (No. 223), 8 atoms in the conventional cell
Cell: a = 4.874 Å
Si ×2 at 0.0000 0.0000 0.0000
Mo ×6 at 0.5000 0.0000 0.7500
Volume 57.9 Å³ per formula unit, formation energy -0.297 eV/atom
Same arrangement of atoms: Nb3Tl, Ti3Pd, Nb3Te, V3Ni

Cs2AgInI6
Space group Fm-3m (No. 225), 40 atoms in the conventional cell
Cell: a = 11.691 Å
Cs ×8 at 0.7500 0.2500 0.2500
In ×4 at 0.5000 0.0000 0.5000
Ag ×4 at 0.5000 0.0000 0.0000
I ×24 at 0.2471 0.0000 0.0000
Volume 399.5 Å³ per formula unit, formation energy -1.028 eV/atom
Same arrangement of atoms: Eu2FeWO6, Rb2TlCuF6, Cs2HgScBr6, K2HgBiF6